Relaxed crystal structures (computed, ±0.03 eV per atom)

CaCu2As4O14
Space group P2_1 (No. 4), 42 atoms in the conventional cell
Cell: a = 6.823 Å, b = 8.798 Å, c = 9.238 Å, β = 105.80 °
Ca ×2 at 0.7207 0.9387 0.2968
Cu ×2 at 0.7720 0.9441 0.9292
Cu ×2 at 0.2235 0.0560 0.5657
As ×2 at 0.4225 0.7418 0.9922
As ×2 at 0.5723 0.2530 0.4918
As ×2 at 0.0484 0.7058 0.2191
As ×2 at 0.9704 0.2958 0.2844
O ×2 at 0.8438 0.6578 0.2828
O ×2 at 0.1759 0.3655 0.2400
O ×2 at 0.3689 0.5529 0.9564
O ×2 at 0.6078 0.4424 0.5188
O ×2 at 0.4274 0.8002 0.1605
O ×2 at 0.5880 0.1741 0.3369
O ×2 at 0.2343 0.8463 0.8640
O ×2 at 0.7486 0.1550 0.6332
O ×2 at 0.0543 0.8976 0.5623
O ×2 at 0.9366 0.1044 0.9330
O ×2 at 0.6497 0.7365 0.4604
O ×2 at 0.3569 0.2655 0.0530
O ×2 at 0.0088 0.6188 0.6621
O ×2 at 0.0069 0.3823 0.8292
Volume 266.8 Å³ per formula unit, formation energy -28.97 eV per formula unit

---

CaCuAs2O7
Space group P2_1/c (No. 14), 44 atoms in the conventional cell
Cell: a = 7.210 Å, b = 8.901 Å, c = 9.227 Å, β = 109.71 °
Ca ×4 at 0.7505 0.0656 0.9425
Cu ×4 at 0.2860 0.9479 0.6824
As ×4 at 0.9186 0.7612 0.7337
As ×4 at 0.5201 0.6997 0.9540
O ×4 at 0.3470 0.6787 0.0346
O ×4 at 0.8479 0.5815 0.7163
O ×4 at 0.9253 0.8558 0.8902
O ×4 at 0.7473 0.8579 0.5810
O ×4 at 0.5019 0.9113 0.3045
O ×4 at 0.1310 0.7293 0.1991
O ×4 at 0.5098 0.6192 0.4134
Volume 139.3 Å³ per formula unit, formation energy -20.34 eV per formula unit

---

Ca3Cu6As8O32
Space group P1 (No. 1), 49 atoms in the conventional cell
Cell: a = 4.896 Å, b = 9.214 Å, c = 14.709 Å, α = 83.10 °, β = 89.84 °, γ = 89.43 °
Ca ×1 at 0.9612 0.0514 0.2606
Ca ×1 at 0.9764 0.0139 0.9913
Ca ×1 at 0.4771 0.4830 0.5001
Cu ×1 at 0.9727 0.6695 0.1169
Cu ×1 at 0.0252 0.3553 0.8724
Cu ×1 at 0.4686 0.8148 0.3856
Cu ×1 at 0.5126 0.1484 0.6269
Cu ×1 at 0.5099 0.5189 0.9940
Cu ×1 at 0.0015 0.9768 0.5084
As ×1 at 0.5031 0.1306 0.8408
As ×1 at 0.9968 0.6839 0.9010
As ×1 at 0.4899 0.8164 0.6003
As ×1 at 0.5150 0.1385 0.4127
As ×1 at 0.5042 0.8875 0.1619
As ×1 at 0.0233 0.3551 0.0855
As ×1 at 0.9825 0.6150 0.3372
As ×1 at 0.9838 0.3785 0.6580
O ×1 at 0.9382 0.4429 0.7617
O ×1 at 0.3947 0.7378 0.5044
O ×1 at 0.9182 0.8042 0.8160
O ×1 at 0.8569 0.2039 0.6594
O ×1 at 0.1149 0.2484 0.1761
O ×1 at 0.5436 0.9164 0.2748
O ×1 at 0.4122 0.7004 0.6883
O ×1 at 0.1851 0.0792 0.4088
O ×1 at 0.1294 0.4786 0.4012
O ×1 at 0.0469 0.5767 0.2280
O ×1 at 0.6210 0.7180 0.1474
O ×1 at 0.8237 0.8708 0.6021
O ×1 at 0.8150 0.5180 0.9198
O ×1 at 0.8508 0.5075 0.5839
O ×1 at 0.1723 0.8934 0.1383
O ×1 at 0.6508 0.6251 0.3645
O ×1 at 0.3081 0.9825 0.5820
O ×1 at 0.6281 0.2164 0.3152
O ×1 at 0.6879 0.0268 0.1152
O ×1 at 0.6929 0.4134 0.0887
O ×1 at 0.3090 0.3486 0.6321
O ×1 at 0.8329 0.1562 0.8608
O ×1 at 0.5800 0.2273 0.5034
O ×1 at 0.9176 0.7584 0.9998
O ×1 at 0.2050 0.5196 0.0693
O ×1 at 0.4433 0.0611 0.7393
O ×1 at 0.0964 0.7889 0.3481
O ×1 at 0.3895 0.0070 0.9228
O ×1 at 0.1023 0.2722 0.9920
O ×1 at 0.3288 0.6231 0.8999
O ×1 at 0.6975 0.9716 0.4352
O ×1 at 0.3713 0.3044 0.8353
Volume 658.7 Å³ per formula unit, formation energy -65.76 eV per formula unit

---

CaCuAsO5
Space group P2_12_12_1 (No. 19), 32 atoms in the conventional cell
Cell: a = 5.604 Å, b = 7.509 Å, c = 9.383 Å
Ca ×4 at 0.4822 0.7065 0.8320
Cu ×4 at 0.7483 0.7495 0.5001
As ×4 at 0.9826 0.4418 0.6957
O ×4 at 0.9983 0.6419 0.5985
O ×4 at 0.9218 0.2823 0.5774
O ×4 at 0.2514 0.4286 0.7700
O ×4 at 0.7460 0.4591 0.8018
O ×4 at 0.4979 0.6350 0.5832
Volume 98.7 Å³ per formula unit, formation energy -14.20 eV per formula unit